Lowest-energy products of mixtures of solids, 0 K (computed)

2 CdO + W -> 2 Cd + WO2
Formation energies (eV): CdO -2.66; W 0.00; Cd 0.00; WO2 -6.15.
ΔE = 2×(0.00) + 1×(-6.15) − 2×(-2.66) − 1×(0.00) = -0.83 ± 0.1 eV

Na2O + Sc2O3 -> 2 NaScO2
Formation energies (eV): Na2O -4.29; Sc2O3 -19.93; NaScO2 -12.90.
ΔE = 2×(-12.90) − 1×(-4.29) − 1×(-19.93) = -1.58 ± 0.13 eV

Sb2O3 + 3 Sr -> 2 Sb + 3 SrO
Formation energies (eV): Sb2O3 -7.41; Sr 0.00; Sb 0.00; SrO -6.15.
ΔE = 2×(0.00) + 3×(-6.15) − 1×(-7.41) − 3×(0.00) = -11.04 ± 0.16 eV


Reaction energies between solids at 0 K

3 CdO + Y2Te3 = 3 CdTe + Y2O3
Formation energies (eV): CdO -2.66; Y2Te3 -8.41; CdTe -1.06; Y2O3 -19.94.
ΔE = 3×(-1.06) + 1×(-19.94) − 3×(-2.66) − 1×(-8.41) = -6.73 ± 0.3 eV

Li2O + BeSe = Li2Se + BeO
Formation energies (eV): Li2O -6.2285; BeSe -2.1063; Li2Se -4.3602; BeO -6.3301.
ΔE = 1×(-4.3602) + 1×(-6.3301) − 1×(-6.2285) − 1×(-2.1063) ≈ -2.36 ± 0.15 eV

2 CsCl + CaF2 = 2 CsF + CaCl2
Formation energies (eV): CsCl -4.601; CaF2 -12.776; CsF -5.755; CaCl2 -8.300.
ΔE = 2×(-5.755) + 1×(-8.300) − 2×(-4.601) − 1×(-12.776) ≈ 2.17 ± 0.05 eV

K2Te + MgF2 = 2 KF + MgTe
Formation energies (eV): K2Te -3.56; MgF2 -11.68; KF -5.89; MgTe -2.15.
ΔE = 2×(-5.89) + 1×(-2.15) − 1×(-3.56) − 1×(-11.68) = 1.31 ± 0.18 eV

2 YBr3 + La2O3 = Y2O3 + 2 LaBr3
Formation energies (eV): YBr3 -8.644; La2O3 -18.572; Y2O3 -19.940; LaBr3 -9.172.
ΔE = 1×(-19.940) + 2×(-9.172) − 2×(-8.644) − 1×(-18.572) ≈ -2.42 ± 0.2 eV

2 Ag3N + Al2S3 = 3 Ag2S + 2 AlN
Formation energies (eV): Ag3N 3.30; Al2S3 -6.61; Ag2S -0.31; AlN -3.26.
ΔE = 3×(-0.31) + 2×(-3.26) − 2×(3.30) − 1×(-6.61) = -7.44 ± 0.4 eV

Al2Se3 + 2 GaI3 = 2 AlI3 + Ga2Se3
Formation energies (eV): Al2Se3 -5.27; GaI3 -2.33; AlI3 -3.14; Ga2Se3 -3.71.
ΔE = 2×(-3.14) + 1×(-3.71) − 1×(-5.27) − 2×(-2.33) = -0.06 ± 0.4 eV

4 NdCl3 + 3 ZrTe2 = 2 Nd2Te3 + 3 ZrCl4
Formation energies (eV): NdCl3 -10.754; ZrTe2 -3.079; Nd2Te3 -8.615; ZrCl4 -10.244.
ΔE = 2×(-8.615) + 3×(-10.244) − 4×(-10.754) − 3×(-3.079) ≈ 4.29 ± 0.8 eV

6 LiBr + Sr3N2 = 2 Li3N + 3 SrBr2
Formation energies (eV): LiBr -3.5726; Sr3N2 -2.9639; Li3N -1.7393; SrBr2 -7.3594.
ΔE = 2×(-1.7393) + 3×(-7.3594) − 6×(-3.5726) − 1×(-2.9639) ≈ -1.16 ± 0.6 eV

2 KCl + CaTe = K2Te + CaCl2
Formation energies (eV): KCl -4.53; CaTe -3.79; K2Te -3.56; CaCl2 -8.30.
ΔE = 1×(-3.56) + 1×(-8.30) − 2×(-4.53) − 1×(-3.79) = 0.99 ± 0.18 eV


3 CdO + Lu2Te3 = 3 CdTe + Lu2O3
Formation energies (kJ/mol): CdO -256.8; Lu2Te3 -761.1; CdTe -102.5; Lu2O3 -1917.4.
ΔE = 3×(-102.5) + 1×(-1917.4) − 3×(-256.8) − 1×(-761.1) ≈ -693 ± 30 kJ/mol

3 ZnF2 + Sc2O3 = 3 ZnO + 2 ScF3
Formation energies (kJ/mol): ZnF2 -772.5; Sc2O3 -1922.5; ZnO -352.3; ScF3 -1652.7.
ΔE = 3×(-352.3) + 2×(-1652.7) − 3×(-772.5) − 1×(-1922.5) ≈ -122 ± 20 kJ/mol

3 Ag2O + Ga2Te3 = 3 Ag2Te + Ga2O3
Formation energies (kJ/mol): Ag2O -35; Ga2Te3 -197; Ag2Te -33; Ga2O3 -1099.
ΔE = 3×(-33) + 1×(-1099) − 3×(-35) − 1×(-197) = -896 ± 40 kJ/mol

2 Ga2S3 + 3 HfSe2 = 2 Ga2Se3 + 3 HfS2
Formation energies (kJ/mol): Ga2S3 -418.4; HfSe2 -444.5; Ga2Se3 -358.1; HfS2 -515.1.
ΔE = 2×(-358.1) + 3×(-515.1) − 2×(-418.4) − 3×(-444.5) ≈ -91 ± 60 kJ/mol

BeI2 + BaF2 = BeF2 + BaI2
Formation energies (kJ/mol): BeI2 -210; BaF2 -1214; BeF2 -1035; BaI2 -610.
ΔE = 1×(-1035) + 1×(-610) − 1×(-210) − 1×(-1214) = -221 ± 4 kJ/mol

3 CdS + 2 NdF3 = 3 CdF2 + Nd2S3
Formation energies (kJ/mol): CdS -154.5; NdF3 -1699.1; CdF2 -705.4; Nd2S3 -1168.2.
ΔE = 3×(-705.4) + 1×(-1168.2) − 3×(-154.5) − 2×(-1699.1) ≈ 577 ± 30 kJ/mol


3 CdO + 2 YI3 → 3 CdI2 + Y2O3
Formation energies (kcal/mol): CdO -61.4; YI3 -150.9; CdI2 -49.1; Y2O3 -459.8.
ΔE = 3×(-49.1) + 1×(-459.8) − 3×(-61.4) − 2×(-150.9) ≈ -121 ± 5 kcal/mol

Sc2S3 + Gd2Se3 → Sc2Se3 + Gd2S3
Formation energies (kcal/mol): Sc2S3 -255; Gd2Se3 -250; Sc2Se3 -227; Gd2S3 -276.
ΔE = 1×(-227) + 1×(-276) − 1×(-255) − 1×(-250) = 2 ± 7 kcal/mol

3 BaI2 + 2 NdF3 → 3 BaF2 + 2 NdI3
Formation energies (kcal/mol): BaI2 -145.847; NdF3 -406.106; BaF2 -290.129; NdI3 -141.939.
ΔE = 3×(-290.129) + 2×(-141.939) − 3×(-145.847) − 2×(-406.106) ≈ 95 ± 3 kcal/mol

LaI3 + LuBr3 → LaBr3 + LuI3
Formation energies (kcal/mol): LaI3 -161; LuBr3 -184; LaBr3 -212; LuI3 -133.
ΔE = 1×(-212) + 1×(-133) − 1×(-161) − 1×(-184) = 0 ± 1.3 kcal/mol

3 CdTe + Gd2Se3 → 3 CdSe + Gd2Te3
Formation energies (kcal/mol): CdTe -24.5; Gd2Se3 -249.6; CdSe -34.7; Gd2Te3 -189.0.
ΔE = 3×(-34.7) + 1×(-189.0) − 3×(-24.5) − 1×(-249.6) ≈ 30 ± 8 kcal/mol

2 Lu2S3 + 3 HfBr4 → 4 LuBr3 + 3 HfS2
Formation energies (kcal/mol): Lu2S3 -269.6; HfBr4 -169.4; LuBr3 -183.6; HfS2 -123.1.
ΔE = 4×(-183.6) + 3×(-123.1) − 2×(-269.6) − 3×(-169.4) ≈ -56 ± 13 kcal/mol


CdGP2, G = Si, Ge and Sn, space group I-42d (No. 122) (±1.2 kcal/mol per atom)

compound,a (Å),c (Å),G–P distance (Å),formation energy (kcal/mol)
CdSiP2,5.656,10.438,2.25,−24
CdGeP2,5.720,10.782,2.33,−13
CdSnP2,5.883,11.511,2.50,−14


Polymorphs of Cd3P2O8 (±7 meV/atom)

1) P2_1/c, 167.6 Å³ per formula unit, relative energy 0 meV/atom; a = 9.141 Å, b = 10.310 Å, c = 22.053 Å, β = 104.6 °
   Cd: 5 to 6 O at 2.14–2.62 Å
   P: 4 O at 1.53–1.56 Å
   O: 1 P at 1.53–1.56 Å, 1 to 3 Cd at 2.14–2.62 Å
2) Cmce, 162.9 Å³ per formula unit, relative energy 22 meV/atom; a = 15.296 Å, b = 11.202 Å, c = 7.605 Å
   Cd: 6 O at 2.16–2.56 Å
   P: 4 O at 1.52–1.56 Å
   O: 1 P at 1.52–1.56 Å, 2 to 3 Cd at 2.16–2.56 Å


Polymorphs of CdP2O10 (±8 kJ/mol)

A) P-3, 209.9 Å³ per formula unit, relative energy 0.0 kJ/mol; a = 11.648 Å, c = 5.358 Å
   Cd (0.000, 0.500, 0.000): 4 O at 2.16–2.19 Å
   P (0.818, 0.354, 0.497): 4 O at 1.48–1.61 Å
   O (0.685, 0.221, 0.568): 2 P at 1.60 Å
   O (0.513, 0.160, 0.224): 1 P at 1.49 Å, 1 Cd at 2.16 Å
   O (0.371, 0.447, 0.328): 1 P at 1.48 Å, 1 Cd at 2.19 Å
   O (0.298, 0.223, 0.928): 1 O at 1.21 Å
   O (0.821, 0.052, 0.743): 1 O at 1.21 Å
B) P2_1/c, 213.4 Å³ per formula unit, relative energy 576.3 kJ/mol; a = 5.668 Å, b = 9.924 Å, c = 9.128 Å, β = 123.8 °
   Cd (0.500, 0.500, 0.500): 6 O at 2.20–2.41 Å
   P (0.882, 0.698, 0.214): 4 O at 1.47–1.70 Å
   O (0.804, 0.840, 0.163): 1 P at 1.47 Å, 1 Cd at 2.20 Å
   O (0.796, 0.607, 0.053): 1 P at 1.56 Å
   O (0.661, 0.657, 0.278): 1 O at 1.33 Å, 1 P at 1.70 Å
   O (0.172, 0.658, 0.358): 1 P at 1.48 Å, 1 Cd at 2.22 Å
   O (0.308, 0.028, 0.176): 1 O at 1.33 Å, 1 Cd at 2.41 Å


Crystal structures (±0.05 eV/atom)

RbCd13
Space group Fm-3c (No. 226), 112 atoms in the conventional cell
Cell: a = 13.747 Å
Rb ×8 at 0.7500 0.2500 0.2500
Cd ×96 at 0.5000 0.1803 0.1208
Cd ×8 at 0.0000 0.0000 0.0000
Volume 324.8 Å³ per formula unit, formation energy -0.062 eV/atom

---

Rb2Cd3S4
Space group Pnma (No. 62), 36 atoms in the conventional cell
Cell: a = 14.101 Å, b = 10.468 Å, c = 6.545 Å
Rb ×4 at 0.0346 0.7500 0.0245
Rb ×4 at 0.5000 0.0000 0.0000
Cd ×8 at 0.2470 0.9071 0.3165
Cd ×4 at 0.7943 0.7500 0.7461
S ×8 at 0.3619 0.9634 0.5997
S ×4 at 0.6430 0.7500 0.9581
S ×4 at 0.6504 0.2500 0.8871
Volume 241.5 Å³ per formula unit, formation energy -1.037 eV/atom

---

Rb2Cd3Se4
Space group Pnma (No. 62), 36 atoms in the conventional cell
Cell: a = 14.534 Å, b = 10.894 Å, c = 6.759 Å
Rb ×4 at 0.4631 0.7500 0.5247
Rb ×4 at 0.5000 0.0000 0.0000
Cd ×8 at 0.2451 0.0943 0.3140
Cd ×4 at 0.7048 0.7500 0.2528
Se ×8 at 0.3640 0.0366 0.5940
Se ×4 at 0.8603 0.7500 0.4581
Se ×4 at 0.8506 0.2500 0.3895
Volume 267.5 Å³ per formula unit, formation energy -1.015 eV/atom